Ti2Te3 polymorphs (computed, from a machine-learned potential, ±7 meV/atom)

A) P-1, 122.7 Å³ per formula unit, energy above the lowest 6 meV/atom; a = 7.419 Å, b = 7.802 Å, c = 9.152 Å, α = 90.7 °, β = 104.5 °, γ = 106.1 °
   Ti: 6 Te at 2.68–2.90 Å, 3 to 4 Ti at 3.05–3.81 Å
   Te: 3 to 5 Ti at 2.68–2.90 Å

B) R-3, 122.3 Å³ per formula unit, energy above the lowest 0 meV/atom; a = 6.699 Å, c = 18.883 Å
   Ti: 6 Te at 2.76–2.81 Å, 2 to 7 Ti at 3.03–3.88 Å
   Te: 4 Ti at 2.76–2.81 Å

Ti2VTe4 polymorphs (±1.1 kcal/mol)

A) Cm, 164.5 Å³ per formula unit, relative energy 3.3 kcal/mol; a = 14.169 Å, b = 3.820 Å, c = 6.919 Å, β = 118.5 °
   Ti (0.501, 0.500, 0.002): 6 Te at 2.75–2.81 Å, 3 Ti at 3.10–3.82 Å, 1 V at 3.14 Å
   Ti (0.748, 0.500, 0.293): 6 Te at 2.70–2.95 Å, 3 Ti at 3.10–3.82 Å, 2 V at 3.43 Å
   V (0.750, 0.000, 0.707): 6 Te at 2.70–2.89 Å, 3 Ti at 3.14–3.43 Å, 2 V at 3.82 Å
   Te (0.609, 0.500, 0.455): 2 Ti at 2.70–2.75 Å, 2 V at 2.71 Å
   Te (0.892, 0.000, 0.550): 1 V at 2.70 Å, 3 Ti at 2.74–2.75 Å
   Te (0.865, 0.500, 0.035): 3 Ti at 2.81–2.95 Å, 2 V at 2.81 Å
   Te (0.635, 0.000, 0.958): 4 Ti at 2.81–2.83 Å, 1 V at 2.89 Å
B) C2/m, 165.0 Å³ per formula unit, relative energy 0.0 kcal/mol; a = 14.303 Å, b = 3.800 Å, c = 6.834 Å, β = 117.3 °
   Ti (0.252, 0.000, 0.294): 6 Te at 2.72–2.91 Å, 1 V at 3.22 Å, 4 Ti at 3.42–3.80 Å
   V (0.000, 0.000, 0.000): 6 Te at 2.72–2.78 Å, 2 Ti at 3.22 Å, 2 V at 3.80 Å
   Te (0.107, 0.000, 0.448): 3 Ti at 2.72–2.74 Å, 1 V at 2.72 Å
   Te (0.367, 0.000, 0.035): 2 V at 2.78 Å, 3 Ti at 2.84–2.91 Å

Ti3Al5 polymorphs (±1.2 kcal/mol)

a) P4/mmm, 127.3 Å³ per formula unit, energy above the lowest 4.0 kcal/mol
   Ti: 8 Ti at 2.77–3.91 Å, 8 Al at 2.84 Å
   Ti: 12 Al at 2.77–2.87 Å, 4 Ti at 3.91 Å
   Ti: 8 Ti at 2.77–3.91 Å, 8 Al at 2.84 Å
   Al: 6 Al at 2.77–2.87 Å, 6 Ti at 2.84–2.87 Å
   Al: 4 Ti at 2.77 Å, 8 Al at 2.87 Å

b) Pmmm, 127.2 Å³ per formula unit, energy above the lowest 0.0 kcal/mol
   Ti: 10 Al at 2.72–2.95 Å, 5 Ti at 2.91–3.91 Å
   Ti: 8 Al at 2.80 Å, 6 Ti at 2.91–3.91 Å
   Al: 4 Al at 2.77 Å, 8 Ti at 2.80–2.95 Å
   Al: 4 Ti at 2.76 Å, 8 Al at 2.80–2.86 Å
   Al: 4 Ti at 2.72 Å, 8 Al at 2.80–2.90 Å
   Al: 6 Al at 2.77–2.90 Å, 6 Ti at 2.80 Å

Ti3As polymorphs (±0.6 kcal/mol)

a) P4_2/n, 65.4 Å³ per formula unit, energy above the lowest 0.0 kcal/mol; a = 10.136 Å, c = 5.090 Å; origin choice 2
   Ti (0.332, 0.644, 0.285): 2 As at 2.58–2.62 Å, 13 Ti at 2.71–3.87 Å
   Ti (0.778, 0.607, 0.965): 4 As at 2.61–2.64 Å, 12 Ti at 2.84–3.87 Å
   Ti (0.932, 0.034, 0.244): 3 As at 2.55–2.69 Å, 11 Ti at 2.83–3.74 Å
   As (0.791, 0.545, 0.463): 9 Ti at 2.55–2.69 Å

b) Pm-3n, 62.7 Å³ per formula unit, energy above the lowest 20.3 kcal/mol; a = 5.005 Å
   Ti (0.500, 0.250, 0.000): 10 Ti at 2.50–3.07 Å, 4 As at 2.80 Å
   As (0.500, 0.500, 0.500): 12 Ti at 2.80 Å